## AX, space group Pm-3m: lattice parameter a in Å (calculated, from a machine-learned potential, ±0.7%)

A \ X  Zn    Cd    Hg
Mg     3.29        3.42
Ca     3.68  3.81  3.73
Ba     4.05  4.18

* * *

## AX, space group Pm-3m: formation energy in kJ/mol (±5 kJ/mol per atom)

| A \ X | Cu | Ag | Au |
| --- | --- | --- | --- |
| Nd |  | -44 | -145 |
| Gd | -36 | -50 | -152 |
| Er | -49 |  | -165 |

* * *

## AXN2, space group Pna2_1: formation energy in kcal/mol (±1.2 kcal/mol per atom)

A \ X	Si	Ge	Sn
Mn	-91	-35	
Co		-5	19
Zn	-90	-33	-9

* * *

## AX2, space group Fd-3m: lattice parameter a in Å (±0.7%)

| A \ X | Co | Rh | Ir |
| --- | --- | --- | --- |
| Ce |  | 7.53 | 7.57 |
| Pr | 7.28 |  | 7.60 |
| Sm | 7.24 | 7.51 |  |
| Tb | 7.19 | 7.47 |  |
| Dy |  | 7.45 | 7.50 |
| Er | 7.14 | 7.43 | 7.47 |